Polymorphs of KNbB2O6 (computed, machine-learned potential, ±1.5 kcal/mol)

1) Pna2_1, 129.3 Å³ per formula unit, energy above the lowest 0.0 kcal/mol
   K: 9 to 10 O at 2.73–3.48 Å
   Nb: 6 O at 1.77–2.22 Å
   B: 3 O at 1.34–1.40 Å
   O: 0 to 2 B at 1.34–1.40 Å, 0 to 2 Nb at 1.77–2.22 Å, 0 to 2 K at 2.73–3.48 Å
2) Pmn2_1, 132.7 Å³ per formula unit, energy above the lowest 0.9 kcal/mol
   K: 10 O at 2.80–3.50 Å
   Nb: 6 O at 1.78–2.19 Å
   B: 3 O at 1.35–1.40 Å
   O: 0 to 2 B at 1.35–1.40 Å, 0 to 2 Nb at 1.78–2.19 Å, 0 to 2 K at 2.80–3.50 Å

---

Polymorphs of Mg14NbB (±7 meV/atom)

a) P-6m2, 327.2 Å³ per formula unit, relative energy 85 meV/atom; a = 6.212 Å, c = 9.791 Å
   Mg: 10 to 12 Mg at 2.90–3.31 Å, 0 to 2 Nb at 3.05–3.11 Å
   Nb: 12 Mg at 3.05–3.11 Å
b) P1, 346.1 Å³ per formula unit, relative energy 0 meV/atom; a = 6.082 Å, b = 6.365 Å, c = 9.338 Å, α = 89.7 °, β = 84.4 °, γ = 74.2 °
   Mg: 8 to 11 Mg at 2.85–3.52 Å, 0 to 1 B at 2.41–2.57 Å, 0 to 2 Nb at 2.91–3.56 Å
   Nb: 1 B at 2.14 Å, 12 Mg at 2.91–3.56 Å
   B: 1 Nb at 2.14 Å, 6 Mg at 2.41–2.57 Å

---

Crystal structures (±0.03 eV/atom)

### BaNb8O14
Space group Pbca (No. 61), 184 atoms in the conventional cell
Cell: a = 9.384 Å, b = 23.661 Å, c = 10.335 Å
Ba ×8 at 0.5074 0.3646 0.0139; neighbours 12 O at 2.78–3.21 Å
Nb ×8 at 0.1253 0.4331 0.0762; neighbours 5 O at 2.03–2.17 Å, 4 Nb at 2.74–2.84 Å
Nb ×8 at 0.8753 0.4336 0.9213; neighbours 5 O at 2.04–2.16 Å, 4 Nb at 2.74–2.84 Å
Nb ×8 at 0.8763 0.3178 0.9278; neighbours 5 O at 2.04–2.20 Å, 4 Nb at 2.74–2.83 Å
Nb ×8 at 0.8806 0.3797 0.1616; neighbours 5 O at 2.06–2.20 Å, 4 Nb at 2.76–2.86 Å
Nb ×8 at 0.8623 0.2465 0.1850; neighbours 6 O at 1.87–2.09 Å
Nb ×8 at 0.6171 0.5015 0.1607; neighbours 6 O at 1.93–2.05 Å
Nb ×8 at 0.1177 0.3759 0.8356; neighbours 5 O at 2.07–2.20 Å, 4 Nb at 2.80–2.85 Å
Nb ×8 at 0.1241 0.3171 0.0763; neighbours 5 O at 2.04–2.18 Å, 4 Nb at 2.74–2.86 Å
O ×8 at 0.9931 0.4367 0.7467; neighbours 3 Nb at 2.00–2.12 Å, 1 Ba at 3.19 Å
O ×8 at 0.2513 0.3116 0.9113; neighbours 3 Nb at 1.99–2.12 Å, 1 Ba at 2.91 Å
O ×8 at 0.9894 0.3128 0.7515; neighbours 3 Nb at 1.97–2.11 Å, 1 Ba at 3.01 Å
O ×8 at 0.2572 0.4368 0.9132; neighbours 3 Nb at 2.02–2.11 Å, 1 Ba at 3.08 Å
O ×8 at 0.7396 0.3749 0.8465; neighbours 3 Nb at 2.04–2.20 Å, 1 Ba at 2.79 Å
O ×8 at 0.2573 0.3752 0.1578; neighbours 3 Nb at 2.03–2.20 Å, 1 Ba at 2.79 Å
O ×8 at 0.9872 0.2527 0.0187; neighbours 3 Nb at 2.08 Å, 1 Ba at 2.80 Å
O ×8 at 0.9923 0.3109 0.2394; neighbours 3 Nb at 2.03–2.10 Å, 1 Ba at 2.85 Å
O ×8 at 0.2546 0.2510 0.1636; neighbours 3 Nb at 1.87–2.20 Å
O ×4 at 0.0000 0.5000 0.0000; neighbours 4 Nb at 2.12 Å
O ×8 at 0.0092 0.4376 0.2534; neighbours 3 Nb at 2.03–2.13 Å, 1 Ba at 2.96 Å
O ×8 at 0.2316 0.4998 0.1839; neighbours 3 Nb at 1.93–2.17 Å
O ×8 at 0.7405 0.4389 0.0831; neighbours 3 Nb at 2.05–2.10 Å, 1 Ba at 2.90 Å
O ×8 at 0.7564 0.3116 0.0956; neighbours 3 Nb at 2.05–2.10 Å, 1 Ba at 2.78 Å
O ×4 at 0.5000 0.5000 0.0000; neighbours 2 Nb at 1.99 Å, 2 Ba at 3.21 Å
Volume 286.8 Å³ per formula unit, formation energy -2.754 eV/atom

### Ba4Nb2O9
Space group P-3m1 (No. 164), 15 atoms in the conventional cell
Cell: a = 5.896 Å, c = 8.277 Å
Ba ×1 at 0.0000 0.0000 0.5000; neighbours 6 O at 2.57 Å
Ba ×1 at 0.0000 0.0000 0.0000; neighbours 12 O at 2.89–2.95 Å
Ba ×2 at 0.3333 0.6667 0.7450; neighbours 9 O at 2.71–2.95 Å
Nb ×2 at 0.3333 0.6667 0.1619; neighbours 6 O at 1.88–2.17 Å
O ×6 at 0.1740 0.8260 0.2749; neighbours 1 Nb at 1.88 Å, 4 Ba at 2.57–2.95 Å
O ×3 at 0.5000 0.0000 0.0000; neighbours 2 Nb at 2.17 Å, 4 Ba at 2.71–2.95 Å
Volume 249.2 Å³ per formula unit, formation energy -3.155 eV/atom

### BaNb6O17
Space group Immm (No. 71), 48 atoms in the conventional cell
Cell: a = 3.796 Å, b = 8.658 Å, c = 21.137 Å
Ba ×2 at 0.0000 0.0000 0.0000; neighbours 8 O at 2.80 Å
Nb ×8 at 0.5000 0.3069 0.8706; neighbours 6 O at 1.76–2.40 Å
Nb ×4 at 0.5000 0.0000 0.7394; neighbours 6 O at 1.80–2.28 Å
O ×8 at 0.0000 0.3372 0.8453; neighbours 3 Nb at 1.99–2.28 Å
O ×8 at 0.5000 0.1675 0.9313; neighbours 1 Nb at 1.76 Å, 2 Ba at 2.80 Å
O ×8 at 0.5000 0.1595 0.7939; neighbours 2 Nb at 1.80–2.06 Å
O ×4 at 0.5000 0.5000 0.7890; neighbours 4 Nb at 1.99–2.40 Å
O ×4 at 0.5000 0.5000 0.9155; neighbours 2 Nb at 1.92 Å
O ×2 at 0.5000 0.0000 0.5000
Volume 347.3 Å³ per formula unit, formation energy -2.700 eV/atom

### Ba4Nb14O23
Space group Cmmm (No. 65), 82 atoms in the conventional cell
Cell: a = 12.386 Å, b = 20.755 Å, c = 4.135 Å
Ba ×8 at 0.8304 0.1022 0.5000; neighbours 12 O at 2.81–2.99 Å
Nb ×2 at 0.0000 0.0000 0.0000; neighbours 6 O at 1.98–2.07 Å
Nb ×8 at 0.1591 0.7008 0.0000; neighbours 5 O at 2.07–2.16 Å, 4 Nb at 2.82–2.89 Å
Nb ×4 at 0.6634 0.0000 0.0000; neighbours 5 O at 2.07–2.18 Å, 4 Nb at 2.88 Å
Nb ×4 at 0.0000 0.2021 0.0000; neighbours 5 O at 2.06–2.22 Å, 4 Nb at 2.82–2.85 Å
Nb ×4 at 0.0000 0.2967 0.5000; neighbours 4 O at 2.07–2.14 Å, 6 Nb at 2.85 Å
Nb ×4 at 0.0000 0.4014 0.0000; neighbours 4 O at 2.07–2.11 Å, 4 Nb at 2.88–2.89 Å
Nb ×2 at 0.5000 0.0000 0.5000; neighbours 4 O at 2.08–2.12 Å, 4 Nb at 2.89 Å
O ×4 at 0.1607 0.0000 0.0000; neighbours 2 Nb at 1.99–2.18 Å, 4 Ba at 2.96 Å
O ×2 at 0.0000 0.0000 0.5000; neighbours 2 Nb at 2.07 Å, 4 Ba at 2.99 Å
O ×4 at 0.0000 0.0952 0.0000; neighbours 2 Nb at 1.98–2.22 Å, 4 Ba at 2.95 Å
O ×8 at 0.1664 0.8014 0.0000; neighbours 3 Nb at 2.06–2.16 Å, 2 Ba at 2.88 Å
O ×8 at 0.1670 0.6959 0.5000; neighbours 3 Nb at 2.07 Å, 1 Ba at 2.81 Å
O ×8 at 0.6701 0.0996 0.0000; neighbours 3 Nb at 2.07–2.11 Å, 2 Ba at 2.87 Å
O ×4 at 0.6709 0.0000 0.5000; neighbours 3 Nb at 2.07–2.12 Å, 2 Ba at 2.90 Å
O ×4 at 0.0000 0.6001 0.5000; neighbours 4 Nb at 2.07–2.14 Å
O ×4 at 0.0000 0.8042 0.5000; neighbours 3 Nb at 2.07–2.09 Å, 2 Ba at 2.86 Å
Volume 531.5 Å³ per formula unit, formation energy -2.747 eV/atom

---

Ba2ENbO6, E = La, Ce, Eu and Dy, space group Pn-3 (No. 201) (±0.03 eV per atom)

compound: Ba2LaNbO6, Ba2CeNbO6, Ba2EuNbO6, Ba2DyNbO6
a (Å): 8.628, 8.582, 8.485, 8.426
volume per formula unit (Å³): 160.6, 158.0, 152.7, 149.6
E–O distance (Å): 2.37, 2.33, 2.27, 2.23
formation energy (eV per formula unit): -33.15, -33.43, -32.92, -34.37

---

Polymorphs of BaMg14Nb (±2 kcal/mol)

a) Amm2, 382.9 Å³ per formula unit, energy above the lowest 3.0 kcal/mol
   Ba: 14 Mg at 3.18–4.26 Å, 2 Nb at 3.22 Å
   Mg: 8 to 12 Mg at 3.02–3.52 Å, 0 to 2 Nb at 2.99–3.56 Å, 0 to 2 Ba at 3.18–4.26 Å
   Nb: 10 Mg at 2.99–3.56 Å, 2 Ba at 3.22 Å
b) P-6m2, 385.1 Å³ per formula unit, energy above the lowest 0.0 kcal/mol
   Ba: 12 Mg at 3.28–3.39 Å
   Mg: 10 to 12 Mg at 3.04–3.46 Å, 0 to 2 Ba at 3.28–3.39 Å, 0 to 2 Nb at 3.02–3.28 Å
   Nb: 12 Mg at 3.02–3.28 Å

---

Crystal structures (±0.7 kcal/mol per atom)

BaMg6NbO8
Space group P4mm (No. 99), 16 atoms in the conventional cell
Cell: a = 4.105 Å, c = 11.595 Å
Ba ×1 at 0.5000 0.5000 0.0569; neighbours 5 O at 2.74–3.05 Å
Mg ×1 at 0.5000 0.5000 0.5240; neighbours 6 O at 1.99–2.37 Å
Mg ×1 at 0.0000 0.0000 0.5197; neighbours 6 O at 2.05–2.19 Å
Mg ×2 at 0.5000 0.0000 0.3393; neighbours 5 O at 2.05–2.07 Å
Mg ×2 at 0.5000 0.0000 0.7089; neighbours 6 O at 2.05–2.22 Å
Nb ×1 at 0.0000 0.0000 0.9043; neighbours 5 O at 2.05–2.27 Å
O ×1 at 0.5000 0.5000 0.3200; neighbours 5 Mg at 2.06–2.37 Å, 1 Ba at 3.05 Å
O ×1 at 0.5000 0.5000 0.6959; neighbours 5 Mg at 1.99–2.06 Å
O ×1 at 0.0000 0.0000 0.3378; neighbours 5 Mg at 2.05–2.11 Å
O ×1 at 0.0000 0.0000 0.7085; neighbours 5 Mg at 2.05–2.19 Å, 1 Nb at 2.27 Å
O ×2 at 0.5000 0.0000 0.9004; neighbours 2 Nb at 2.05 Å, 1 Mg at 2.22 Å, 2 Ba at 2.74 Å
O ×2 at 0.5000 0.0000 0.5179; neighbours 6 Mg at 2.05–2.21 Å
Volume 195.4 Å³ per formula unit, formation energy -1023 kcal/mol

BaMg6NbO8
Space group Pm (No. 6), 16 atoms in the conventional cell
Cell: a = 4.181 Å, b = 4.181 Å, c = 12.075 Å, β = 90.22 °
Ba ×1 at 0.0040 0.5000 0.0102; neighbours 4 O at 2.54 Å
Mg ×1 at 0.5028 0.0000 0.8804; neighbours 5 O at 2.09 Å
Mg ×1 at 0.4989 0.0000 0.5289; neighbours 6 O at 2.08–2.14 Å
Mg ×1 at 0.5011 0.5000 0.7252; neighbours 6 O at 1.99–2.40 Å
Mg ×1 at 0.4970 0.5000 0.3327; neighbours 5 O at 2.09–2.34 Å
Mg ×1 at 0.0011 0.0000 0.7252; neighbours 6 O at 1.99–2.40 Å
Mg ×1 at 0.9967 0.0000 0.3341; neighbours 5 O at 2.09–2.32 Å
Nb ×1 at 0.9989 0.5000 0.5255; neighbours 6 O at 2.07–2.18 Å
O ×1 at 0.0008 0.5000 0.6967; neighbours 1 Nb at 2.07 Å, 4 Mg at 2.12 Å
O ×1 at 0.9970 0.5000 0.3448; neighbours 4 Mg at 2.09 Å, 1 Nb at 2.18 Å
O ×1 at 0.5009 0.0000 0.7062; neighbours 6 Mg at 2.10–2.14 Å
O ×1 at 0.4970 0.0000 0.3563; neighbours 5 Mg at 2.08–2.11 Å
O ×1 at 0.5029 0.5000 0.8903; neighbours 3 Mg at 1.99–2.09 Å, 2 Ba at 2.54 Å
O ×1 at 0.4989 0.5000 0.5266; neighbours 2 Nb at 2.09 Å, 4 Mg at 2.09–2.40 Å
O ×1 at 0.0029 0.0000 0.8904; neighbours 3 Mg at 1.99–2.09 Å, 2 Ba at 2.54 Å
O ×1 at 0.9989 0.0000 0.5265; neighbours 4 Mg at 2.09–2.40 Å, 2 Nb at 2.09 Å
Volume 211.1 Å³ per formula unit, formation energy -982 kcal/mol

BaMg14NbO16
Space group Amm2 (No. 38), 64 atoms in the conventional cell
Cell: a = 4.273 Å, b = 12.480 Å, c = 12.469 Å
Ba ×2 at 0.0000 0.0000 0.0176; neighbours 8 O at 2.28–3.49 Å
Mg ×4 at 0.0000 0.7558 0.7537; neighbours 6 O at 1.93–2.17 Å
Mg ×4 at 0.5000 0.8738 0.8635; neighbours 6 O at 1.94–2.37 Å
Mg ×4 at 0.5000 0.6455 0.6393; neighbours 5 O at 1.97–2.20 Å
Mg ×4 at 0.5000 0.1222 0.6250; neighbours 6 O at 2.06–2.25 Å
Mg ×4 at 0.5000 0.8693 0.3773; neighbours 6 O at 2.14–2.38 Å
Mg ×2 at 0.0000 0.0000 0.7481; neighbours 6 O at 2.14–2.23 Å
Mg ×4 at 0.0000 0.7553 0.5020; neighbours 6 O at 2.14–2.27 Å
Mg ×2 at 0.0000 0.0000 0.2606; neighbours 6 O at 2.12–2.38 Å
Nb ×2 at 0.0000 0.0000 0.5003; neighbours 6 O at 2.14–2.27 Å
O ×4 at 0.0000 0.6358 0.3645; neighbours 5 Mg at 1.93–2.27 Å, 1 Ba at 2.55 Å
O ×4 at 0.0000 0.8737 0.6284; neighbours 5 Mg at 2.14–2.17 Å, 1 Nb at 2.24 Å
O ×4 at 0.0000 0.3516 0.6413; neighbours 5 Mg at 1.94–2.38 Å, 1 Ba at 2.41 Å
O ×4 at 0.0000 0.1283 0.3718; neighbours 5 Mg at 2.12–2.18 Å, 1 Nb at 2.27 Å
O ×2 at 0.5000 0.0000 0.7358; neighbours 6 Mg at 2.06–2.24 Å
O ×4 at 0.5000 0.7535 0.5049; neighbours 6 Mg at 2.14–2.37 Å
O ×2 at 0.5000 0.0000 0.2389; neighbours 6 Mg at 2.15–2.38 Å, 2 Ba at 3.49 Å
O ×2 at 0.5000 0.0000 0.9547; neighbours 2 Mg at 1.94 Å, 2 Ba at 2.28 Å
O ×4 at 0.5000 0.2530 0.2552; neighbours 6 Mg at 1.97–2.25 Å
O ×2 at 0.5000 0.0000 0.4922; neighbours 2 Nb at 2.14 Å, 4 Mg at 2.17–2.25 Å
Volume 332.5 Å³ per formula unit, formation energy -2051 kcal/mol

Ba2MgPrNbO6
Space group P1 (No. 1), 11 atoms in the conventional cell
Cell: a = 5.931 Å, b = 5.943 Å, c = 6.229 Å, α = 87.23 °, β = 66.89 °, γ = 61.18 °
Ba ×1 at 0.5419 0.6889 0.2410; neighbours 10 O at 2.67–3.55 Å
Ba ×1 at 0.3907 0.3045 0.9115; neighbours 9 O at 2.51–3.59 Å
Pr ×1 at 0.0727 0.9557 0.8822; neighbours 6 O at 2.16–3.15 Å
Mg ×1 at 0.8086 0.0600 0.4002; neighbours 4 O at 1.94–1.97 Å
Nb ×1 at 0.9967 0.4961 0.5052; neighbours 6 O at 2.03–2.30 Å
O ×1 at 0.4839 0.2700 0.3248; neighbours 1 Mg at 1.96 Å, 1 Nb at 2.30 Å, 4 Ba at 2.67–3.48 Å, 1 Pr at 3.15 Å
O ×1 at 0.0584 0.2027 0.2666; neighbours 1 Mg at 1.94 Å, 1 Nb at 2.14 Å, 3 Ba at 2.60–3.09 Å, 1 Pr at 2.82 Å
O ×1 at 0.0083 0.7213 0.1980; neighbours 1 Mg at 1.95 Å, 1 Nb at 2.28 Å, 1 Pr at 2.37 Å, 3 Ba at 2.51–3.19 Å
O ×1 at 0.5221 0.6902 0.6788; neighbours 1 Pr at 2.16 Å, 1 Nb at 2.24 Å, 4 Ba at 2.68–3.59 Å
O ×1 at 0.9709 0.3582 0.8127; neighbours 1 Nb at 2.03 Å, 1 Pr at 2.23 Å, 3 Ba at 2.66–3.42 Å
O ×1 at 0.8959 0.8775 0.6539; neighbours 1 Mg at 1.97 Å, 1 Nb at 2.19 Å, 1 Pr at 2.25 Å, 2 Ba at 2.70–3.31 Å
Volume 174.2 Å³ per formula unit, formation energy -701 kcal/mol